Crystal structures of Mg6ZnSi (calculated, from a machine-learned potential, ±5 kJ/mol)

1) Amm2, 160.1 Å³ per formula unit, energy above the lowest 0.0 kJ/mol; a = 5.014 Å, b = 6.081 Å, c = 10.500 Å
   Mg (0.000, 0.259, 0.095): 8 Mg at 2.93–3.22 Å, 2 Zn at 2.96–3.11 Å, 2 Si at 2.96 Å
   Mg (0.000, 0.500, 0.838): 10 Mg at 3.00–3.13 Å, 2 Zn at 3.05 Å
   Mg (0.500, 0.243, 0.903): 2 Zn at 2.95 Å, 8 Mg at 2.95–3.22 Å, 2 Si at 3.02–3.04 Å
   Mg (0.500, 0.500, 0.659): 10 Mg at 3.00–3.13 Å, 2 Si at 3.04 Å
   Zn (0.000, 0.500, 0.356): 10 Mg at 2.95–3.11 Å
   Si (0.500, 0.500, 0.152): 10 Mg at 2.96–3.04 Å

2) Amm2, 159.5 Å³ per formula unit, energy above the lowest 0.8 kJ/mol; a = 4.839 Å, b = 6.410 Å, c = 10.286 Å
   Mg (0.000, 0.749, 0.088): 2 Zn at 3.00–3.06 Å, 2 Si at 3.01–3.05 Å, 8 Mg at 3.01–3.21 Å
   Mg (0.500, 0.752, 0.910): 8 Mg at 2.96–3.23 Å, 2 Zn at 2.99 Å, 2 Si at 3.01 Å
   Mg (0.500, 0.500, 0.167): 10 Mg at 2.96–3.21 Å, 2 Zn at 2.97 Å
   Mg (0.500, 0.500, 0.667): 2 Si at 2.98 Å, 10 Mg at 2.98–3.21 Å
   Zn (0.000, 0.500, 0.336): 10 Mg at 2.97–3.06 Å
   Si (0.000, 0.500, 0.835): 10 Mg at 2.98–3.05 Å


Crystal structures of Mg14ZnSiO16 (±5 kcal/mol)

a) P1, 301.3 Å³ per formula unit, energy above the lowest 0.0 kcal/mol; a = 4.270 Å, b = 8.393 Å, c = 8.405 Å, α = 89.8 °, β = 90.0 °, γ = 89.9 °
   Mg: 6 O at 1.96–2.20 Å
   Zn: 6 O at 1.97–2.17 Å
   Si: 3 O at 1.64–1.92 Å
   O: 4 to 6 Mg at 1.96–2.20 Å, 0 to 2 Zn at 1.97–2.17 Å, 0 to 1 Si at 1.64–1.92 Å
b) Cm, 301.2 Å³ per formula unit, energy above the lowest 0.8 kcal/mol; a = 11.890 Å, b = 11.857 Å, c = 4.273 Å, β = 90.0 °
   Mg: 6 O at 1.97–2.20 Å
   Zn: 6 O at 2.09–2.14 Å
   Si: 3 O at 1.64–1.92 Å
   O: 4 to 6 Mg at 1.97–2.20 Å, 0 to 2 Zn at 2.09–2.14 Å, 0 to 1 Si at 1.64–1.92 Å


Relaxed crystal structure (±3 kJ/mol per atom)

### Na2ZnSiO4
Space group Pc (No. 7), 16 atoms in the conventional cell
Cell: a = 5.231 Å, b = 5.448 Å, c = 8.692 Å, β = 126.78 °
Na ×2 at 0.2659 0.3247 0.2528; neighbours 5 O at 2.29–2.97 Å
Na ×2 at 0.5170 0.1833 0.0080; neighbours 5 O at 2.23–3.01 Å
Zn ×2 at 0.0017 0.1874 0.5022; neighbours 4 O at 1.94–1.97 Å
Si ×2 at 0.7502 0.3129 0.7547; neighbours 4 O at 1.63 Å
O ×2 at 0.6938 0.7912 0.0606; neighbours 1 Si at 1.63 Å, 1 Zn at 1.96 Å, 2 Na at 2.26–2.32 Å
O ×2 at 0.0244 0.8414 0.4469; neighbours 1 Si at 1.64 Å, 1 Zn at 1.97 Å, 3 Na at 2.30–3.01 Å
O ×2 at 0.4148 0.7101 0.2282; neighbours 1 Si at 1.63 Å, 1 Zn at 1.94 Å, 2 Na at 2.23–2.29 Å
O ×2 at 0.8563 0.6016 0.7820; neighbours 1 Si at 1.64 Å, 1 Zn at 1.95 Å, 3 Na at 2.27–2.97 Å
Volume 99.2 Å³ per formula unit, formation energy -1922 kJ/mol


Crystal structures of Mg6ZnSiO8 (±10 kJ/mol)

a) Amm2, 155.2 Å³ per formula unit, energy above the lowest 0.0 kJ/mol
   Mg: 6 O at 2.02–2.19 Å
   Zn: 4 O at 2.02–2.09 Å
   Si: 4 O at 1.65–2.12 Å
   O: 2 to 6 Mg at 2.02–2.19 Å, 0 to 1 Zn at 2.02–2.09 Å, 0 to 1 Si at 1.65–2.12 Å

b) Cm, 155.3 Å³ per formula unit, energy above the lowest 15.0 kJ/mol
   Mg: 6 O at 2.06–2.37 Å
   Zn: 6 O at 1.99–2.16 Å
   Si: 3 O at 1.67–2.02 Å
   O: 0 to 1 Si at 1.67–2.02 Å, 0 to 2 Zn at 1.99–2.16 Å, 4 to 6 Mg at 2.06–2.37 Å


Crystal structures of Zn2SiO4 (±7 meV/atom)

a) Pbca, 62.9 Å³ per formula unit, energy above the lowest 181 meV/atom; a = 4.904 Å, b = 5.001 Å, c = 10.266 Å
   Zn (0.000, 0.555, 0.662): 5 O at 1.97–2.24 Å
   Si (0.000, 0.500, 0.000): 6 O at 1.74–1.87 Å
   O (0.198, 0.793, 0.954): 2 Si at 1.82–1.87 Å, 2 Zn at 2.02–2.24 Å
   O (0.891, 0.456, 0.840): 1 Si at 1.74 Å, 3 Zn at 1.97–2.08 Å
b) R-3, 86.4 Å³ per formula unit, energy above the lowest 0 meV/atom; a = 13.907 Å, c = 9.287 Å
   Zn (0.881, 0.525, 0.915): 4 O at 1.94–1.98 Å
   Zn (0.525, 0.650, 0.751): 4 O at 1.94 Å
   Si (0.863, 0.318, 0.084): 4 O at 1.62 Å
   O (0.883, 0.444, 0.083): 1 Si at 1.63 Å, 2 Zn at 1.94 Å
   O (0.875, 0.459, 0.726): 1 Si at 1.63 Å, 2 Zn at 1.96–1.98 Å
   O (0.539, 0.795, 0.770): 1 Si at 1.62 Å, 2 Zn at 1.95 Å
   O (0.318, 0.996, 0.749): 1 Si at 1.63 Å, 2 Zn at 1.94 Å
c) P2_1/c, 81.4 Å³ per formula unit, energy above the lowest 122 meV/atom; a = 5.469 Å, b = 7.756 Å, c = 9.023 Å, β = 121.8 °
   Zn (0.261, 0.878, 0.403): 4 O at 1.95 Å
   Zn (0.635, 0.498, 0.689): 4 O at 1.95–2.07 Å
   Si (0.124, 0.244, 0.460): 4 O at 1.63 Å
   O (0.256, 0.438, 0.492): 1 Si at 1.63 Å, 2 Zn at 1.95–2.07 Å
   O (0.793, 0.236, 0.291): 1 Si at 1.64 Å, 2 Zn at 1.96–2.02 Å
   O (0.329, 0.128, 0.419): 1 Si at 1.63 Å, 2 Zn at 1.95 Å
   O (0.114, 0.154, 0.620): 1 Si at 1.63 Å, 2 Zn at 1.95–1.97 Å


Crystal structures of Mg14ZnSi (±2 kcal/mol)

a) Amm2, 342.3 Å³ per formula unit, relative energy 0.7 kcal/mol; a = 9.988 Å, b = 6.378 Å, c = 10.747 Å
   Mg: 8 to 12 Mg at 3.03–3.27 Å, 0 to 1 Si at 2.92–3.03 Å, 0 to 2 Zn at 2.92–3.28 Å
   Zn: 10 Mg at 2.92–3.28 Å
   Si: 8 Mg at 2.92–3.03 Å

b) P-6m2, 339.8 Å³ per formula unit, relative energy 0.0 kcal/mol; a = 6.236 Å, c = 10.090 Å
   Mg: 10 to 12 Mg at 3.06–3.18 Å, 0 to 2 Zn at 3.10–3.12 Å, 0 to 2 Si at 3.06–3.12 Å
   Zn: 12 Mg at 3.10–3.12 Å
   Si: 12 Mg at 3.06–3.12 Å


Crystal structures of ZnSiO3 (±3 kJ/mol)

A) C2/c, 54.7 Å³ per formula unit, relative energy 0.0 kJ/mol; a = 9.724 Å, b = 9.146 Å, c = 5.278 Å, β = 111.3 °
   Zn: 4 to 6 O at 1.92–2.30 Å
   Si: 4 O at 1.61–1.63 Å
   O: 1 to 2 Si at 1.61–1.63 Å, 0 to 3 Zn at 1.92–2.30 Å
B) Amm2, 51.1 Å³ per formula unit, relative energy 107.6 kJ/mol; a = 3.141 Å, b = 3.447 Å, c = 9.432 Å
   Zn: 6 O at 1.96–2.27 Å
   Si: 5 O at 1.62–1.77 Å
   O: 1 to 2 Si at 1.62–1.77 Å, 2 Zn at 1.96–2.27 Å
C) R-3, 44.2 Å³ per formula unit, relative energy 38.1 kJ/mol; a = 4.730 Å, c = 13.688 Å
   Zn: 6 O at 1.97–2.28 Å
   Si: 6 O at 1.76–1.81 Å
   O: 2 Si at 1.76–1.81 Å, 2 Zn at 1.97–2.28 Å
D) Ibam, 61.1 Å³ per formula unit, relative energy 6.6 kJ/mol; a = 9.344 Å, b = 9.570 Å, c = 5.462 Å
   Zn: 4 O at 1.94 Å
   Si: 4 O at 1.61 Å
   O: 1 to 2 Si at 1.61 Å, 0 to 2 Zn at 1.94 Å
E) Pbca, 54.5 Å³ per formula unit, relative energy 0.5 kJ/mol; a = 5.275 Å, b = 18.118 Å, c = 9.118 Å
   Zn: 4 to 6 O at 1.92–2.32 Å
   Si: 4 O at 1.61–1.64 Å
   O: 1 to 2 Si at 1.61–1.64 Å, 0 to 3 Zn at 1.92–2.32 Å


Crystal structures of Na2ZnSiO4 (±5 kJ/mol)

a) Pc, 99.2 Å³ per formula unit, relative energy 0.0 kJ/mol
   Na: 5 O at 2.29–2.97 Å
   Na: 5 O at 2.23–3.01 Å
   Zn: 4 O at 1.94–1.97 Å
   Si: 4 O at 1.63 Å
   O: 1 Si at 1.63 Å, 1 Zn at 1.96 Å, 2 Na at 2.26–2.32 Å
   O: 1 Si at 1.64 Å, 1 Zn at 1.97 Å, 3 Na at 2.30–3.01 Å
   O: 1 Si at 1.63 Å, 1 Zn at 1.94 Å, 2 Na at 2.23–2.29 Å
   O: 1 Si at 1.64 Å, 1 Zn at 1.95 Å, 3 Na at 2.27–2.97 Å
b) Pna2_1, 99.7 Å³ per formula unit, relative energy 3.3 kJ/mol
   Na: 5 O at 2.28–2.70 Å
   Na: 5 O at 2.23–3.01 Å
   Zn: 4 O at 1.93–1.97 Å
   Si: 4 O at 1.63 Å
   O: 1 Si at 1.64 Å, 1 Zn at 1.95 Å, 3 Na at 2.24–2.70 Å
   O: 1 Si at 1.64 Å, 1 Zn at 1.97 Å, 3 Na at 2.29–3.01 Å
   O: 1 Si at 1.63 Å, 1 Zn at 1.93 Å, 2 Na at 2.23–2.28 Å
   O: 1 Si at 1.63 Å, 1 Zn at 1.96 Å, 2 Na at 2.26–2.32 Å